# Crystal structure (calculated, machine-learned potential, ±0.03 eV/atom)

Li7Co3Mn2O12
Space group Cm (No. 8), 48 atoms in the conventional cell
Cell: a = 9.584 Å, b = 2.810 Å, c = 15.199 Å, β = 98.05 °
Li ×2; neighbours 6 O at 1.97–2.47 Å
Li ×2; neighbours 6 O at 1.94–2.33 Å
Li ×2; neighbours 5 O at 2.03 Å
Li ×2; neighbours 6 O at 1.99–2.24 Å
Li ×2; neighbours 6 O at 1.96–2.14 Å
Li ×2; neighbours 5 O at 1.99–2.12 Å
Li ×2; neighbours 6 O at 2.00–2.20 Å
Mn ×2; neighbours 6 O at 1.93–2.22 Å, 2 Mn at 2.81 Å
Mn ×2; neighbours 6 O at 1.82–2.07 Å, 2 Mn at 2.81 Å
Co ×2; neighbours 6 O at 1.75–2.55 Å
Co ×2; neighbours 6 O at 1.77–1.97 Å
Co ×2; neighbours 6 O at 1.88–1.99 Å
O ×2; neighbours 2 Mn at 1.93 Å, 1 Co at 1.99 Å, 3 Li at 2.12–2.47 Å
O ×2; neighbours 3 Mn at 1.93–2.22 Å, 3 Li at 2.06–2.33 Å
O ×2; neighbours 1 Mn at 1.82 Å, 2 Li at 2.04 Å, 2 Co at 2.10 Å
O ×2; neighbours 1 Co at 1.75 Å, 5 Li at 1.99–2.09 Å
O ×2; neighbours 2 Co at 1.88 Å, 4 Li at 1.96–2.15 Å
O ×2; neighbours 3 Co at 1.91–1.97 Å, 3 Li at 1.99–2.14 Å
O ×2; neighbours 2 Mn at 1.88 Å, 3 Li at 1.97–2.20 Å, 1 Co at 2.55 Å
O ×2; neighbours 4 Li at 1.94–2.20 Å, 2 Co at 1.94 Å
O ×2; neighbours 1 Co at 1.77 Å, 5 Li at 2.01–2.04 Å
O ×2; neighbours 3 Co at 1.88–1.93 Å, 3 Li at 2.09–2.24 Å
O ×2; neighbours 2 Co at 1.93 Å, 3 Li at 2.02–2.07 Å, 1 Mn at 2.13 Å
O ×2; neighbours 3 Mn at 1.94–2.07 Å, 2 Li at 2.10 Å
Volume 202.6 Å³ per formula unit, formation energy -1.861 eV/atom